## Relaxed crystal structures (computed, ±1.2 kcal/mol per atom)

### Na18Mg8Nb4Si9S9O72
Space group P1 (No. 1), 120 atoms in the conventional cell
Cell: a = 8.859 Å, b = 8.861 Å, c = 21.975 Å, α = 89.79 °, β = 88.79 °, γ = 60.03 °
Na: neighbours 5 to 8 O at 2.22–3.02 Å
Mg: neighbours 5 to 6 O at 1.90–2.57 Å
Nb: neighbours 6 O at 1.80–2.24 Å
Si: neighbours 4 O at 1.57–1.76 Å
S: neighbours 4 O at 1.43–1.53 Å
O: neighbours 0 to 1 Si at 1.57–1.76 Å, 0 to 1 Mg at 1.90–2.57 Å, 0 to 3 Na at 2.22–3.02 Å, 0 to 1 S at 1.43–1.53 Å, 0 to 1 Nb at 1.80–2.24 Å
Volume 1493.9 Å³ per formula unit, formation energy -6715 kcal/mol

---

### Na12Mg2Nb4Si9O36
Space group P3c1 (No. 158), 126 atoms in the conventional cell
Cell: a = 9.001 Å, c = 21.711 Å
Na ×6 at 0.6317 0.0164 0.2404; neighbours 7 O at 2.33–2.91 Å
Na ×6 at 0.3307 0.3450 0.6042; neighbours 6 O at 2.36–2.97 Å
Na ×6 at 0.9616 0.6811 0.9102; neighbours 6 O at 2.26–2.71 Å
Na ×2 at 0.0000 0.0000 0.4982; neighbours 6 O at 2.34–2.50 Å
Na ×2 at 0.6667 0.3333 0.8231; neighbours 6 O at 2.36–2.52 Å
Na ×2 at 0.3333 0.6667 0.1658; neighbours 6 O at 2.40–2.52 Å
Mg ×2 at 0.0000 0.0000 0.3572; neighbours 6 O at 1.98–2.21 Å
Mg ×2 at 0.6667 0.3333 0.6849; neighbours 6 O at 2.06–2.10 Å
Nb ×2 at 0.0000 0.0000 0.6487; neighbours 6 O at 1.90–2.06 Å
Nb ×2 at 0.6667 0.3333 0.9766; neighbours 6 O at 1.94–2.02 Å
Nb ×2 at 0.3333 0.6667 0.0185; neighbours 6 O at 1.89–2.04 Å
Nb ×2 at 0.3333 0.6667 0.3096; neighbours 6 O at 1.94–2.01 Å
Si ×6 at 0.2905 0.9994 0.2555; neighbours 4 O at 1.57–1.70 Å
Si ×6 at 0.9620 0.3313 0.5826; neighbours 4 O at 1.58–1.67 Å
Si ×6 at 0.6230 0.6598 0.9159; neighbours 4 O at 1.58–1.65 Å
O ×6 at 0.2004 0.0088 0.3159; neighbours 1 Si at 1.57 Å, 1 Mg at 1.98 Å, 1 Na at 2.26 Å
O ×6 at 0.8038 0.9652 0.6937; neighbours 1 Si at 1.70 Å, 1 Nb at 1.90 Å, 2 Na at 2.42–2.91 Å
O ×6 at 0.8877 0.3830 0.6393; neighbours 1 Si at 1.58 Å, 1 Mg at 2.06 Å, 2 Na at 2.36–2.39 Å
O ×6 at 0.4725 0.3178 0.0208; neighbours 1 Si at 1.67 Å, 1 Nb at 1.94 Å, 1 Na at 2.71 Å
O ×6 at 0.4952 0.6354 0.9737; neighbours 1 Si at 1.64 Å, 1 Nb at 1.89 Å
O ×6 at 0.1387 0.6438 0.3555; neighbours 1 Si at 1.65 Å, 1 Nb at 1.94 Å, 1 Na at 2.81 Å
O ×6 at 0.0299 0.8303 0.4234; neighbours 1 Si at 1.58 Å, 1 Mg at 2.21 Å, 3 Na at 2.34–2.44 Å
O ×6 at 0.9533 0.1467 0.5876; neighbours 1 Si at 1.63 Å, 1 Nb at 2.06 Å, 3 Na at 2.36–2.97 Å
O ×6 at 0.6921 0.1650 0.7450; neighbours 1 Si at 1.59 Å, 1 Mg at 2.10 Å, 3 Na at 2.33–2.40 Å
O ×6 at 0.6418 0.4889 0.9152; neighbours 1 Si at 1.63 Å, 1 Nb at 2.02 Å, 3 Na at 2.51–2.55 Å
O ×6 at 0.3143 0.4798 0.0765; neighbours 1 Si at 1.65 Å, 1 Nb at 2.04 Å, 3 Na at 2.42–2.73 Å
O ×6 at 0.3077 0.8241 0.2505; neighbours 1 Si at 1.66 Å, 1 Nb at 2.01 Å, 3 Na at 2.40–2.57 Å
Volume 761.6 Å³ per formula unit, formation energy -4084 kcal/mol

---

### Na15MgNb11Si18O72
Space group P1 (No. 1), 117 atoms in the conventional cell
Cell: a = 8.884 Å, b = 8.895 Å, c = 21.974 Å, α = 90.36 °, β = 90.08 °, γ = 119.96 °
Na: neighbours 6 to 8 O at 2.26–3.00 Å
Mg: neighbours 6 O at 2.02–2.18 Å
Nb: neighbours 6 O at 1.86–2.07 Å
Si: neighbours 4 O at 1.57–1.66 Å
O: neighbours 1 Si at 1.57–1.66 Å, 0 to 1 Nb at 1.86–2.07 Å, 0 to 3 Na at 2.26–3.00 Å, 0 to 1 Mg at 2.02–2.18 Å
Volume 1504.4 Å³ per formula unit, formation energy -7767 kcal/mol

---

### NaMgNdWO6
Space group P2_1 (No. 4), 20 atoms in the conventional cell
Cell: a = 5.421 Å, b = 5.481 Å, c = 7.832 Å, β = 90.36 °
Na ×2 at 0.2532 0.5079 0.4993; neighbours 9 O at 2.34–3.02 Å
Nd ×2 at 0.2419 0.4415 0.0003; neighbours 11 O at 2.33–3.30 Å
Mg ×2 at 0.2480 0.9794 0.7459; neighbours 6 O at 2.04–2.09 Å
W ×2 at 0.2570 0.9842 0.2670; neighbours 6 O at 1.81–2.09 Å
O ×2 at 0.4375 0.2754 0.2794; neighbours 1 W at 1.87 Å, 1 Mg at 2.05 Å, 2 Na at 2.37–2.82 Å, 1 Nd at 2.59 Å
O ×2 at 0.3322 0.0043 0.0055; neighbours 1 Mg at 2.09 Å, 1 W at 2.09 Å, 4 Nd at 2.33–3.13 Å
O ×2 at 0.1752 0.9622 0.4901; neighbours 1 W at 1.81 Å, 1 Mg at 2.04 Å, 3 Na at 2.34–3.02 Å
O ×2 at 0.0245 0.6917 0.8037; neighbours 1 W at 1.98 Å, 1 Mg at 2.04 Å, 2 Nd at 2.37–2.52 Å, 1 Na at 2.88 Å
O ×2 at 0.0447 0.7139 0.1969; neighbours 1 W at 1.95 Å, 1 Mg at 2.09 Å, 2 Nd at 2.40–2.52 Å, 1 Na at 2.85 Å
O ×2 at 0.5372 0.7911 0.2766; neighbours 1 W at 1.85 Å, 1 Mg at 2.08 Å, 2 Na at 2.40–2.80 Å, 2 Nd at 2.62–3.30 Å
Volume 116.3 Å³ per formula unit, formation energy -673 kcal/mol

---

### NaMg14Ni
Space group Amm2 (No. 38), 32 atoms in the conventional cell
Cell: a = 10.059 Å, b = 6.342 Å, c = 10.958 Å
Na ×2 at 0.0000 0.0000 0.8268; neighbours 10 Mg at 3.07–3.18 Å, 2 Ni at 3.18 Å
Mg ×2 at 0.5000 0.5000 0.8333; neighbours 12 Mg at 3.15–3.24 Å
Mg ×2 at 0.5000 0.0000 0.8361; neighbours 12 Mg at 3.08–3.21 Å
Mg ×4 at 0.0000 0.2389 0.5750; neighbours 1 Ni at 2.88 Å, 8 Mg at 2.99–3.31 Å, 2 Na at 3.15–3.18 Å
Mg ×4 at 0.5000 0.2547 0.5830; neighbours 12 Mg at 3.06–3.30 Å
Mg ×8 at 0.2401 0.2409 0.4144; neighbours 1 Ni at 2.94 Å, 10 Mg at 2.99–3.29 Å, 1 Na at 3.07 Å
Mg ×4 at 0.2278 0.5000 0.6745; neighbours 1 Ni at 3.00 Å, 11 Mg at 3.03–3.30 Å
Mg ×4 at 0.2572 0.0000 0.6652; neighbours 11 Mg at 3.06–3.19 Å, 1 Na at 3.13 Å
Ni ×2 at 0.0000 0.5000 0.8513; neighbours 8 Mg at 2.88–3.00 Å, 2 Na at 3.18 Å
Volume 349.5 Å³ per formula unit, formation energy 21 kcal/mol

---

### NaMg6Ni
Space group Amm2 (No. 38), 16 atoms in the conventional cell
Cell: a = 4.924 Å, b = 6.175 Å, c = 11.279 Å
Na ×2 at 0.5000 0.5000 0.1790; neighbours 10 Mg at 3.01–3.42 Å, 2 Ni at 3.28 Å
Mg ×4 at 0.0000 0.2423 0.0684; neighbours 1 Ni at 2.69 Å, 8 Mg at 2.99–3.26 Å, 2 Na at 3.19 Å
Mg ×2 at 0.0000 0.0000 0.3254; neighbours 10 Mg at 3.06–3.26 Å, 2 Ni at 3.13 Å
Mg ×4 at 0.5000 0.7375 0.4118; neighbours 2 Ni at 2.90 Å, 8 Mg at 2.93–3.24 Å, 2 Na at 3.01–3.42 Å
Mg ×2 at 0.5000 0.0000 0.1648; neighbours 10 Mg at 3.06–3.22 Å, 2 Na at 3.09 Å
Ni ×2 at 0.0000 0.5000 0.3707; neighbours 8 Mg at 2.69–3.13 Å, 2 Na at 3.28 Å
Volume 171.4 Å³ per formula unit, formation energy 23 kcal/mol